## Crystal structure (computed, machine-learned potential, ±0.7 kcal/mol per atom)

KNaCaMg5Si8O22F2
Space group P1 (No. 1), 40 atoms in the conventional cell
Cell: a = 5.242 Å, b = 9.953 Å, c = 10.232 Å, α = 60.91 °, β = 82.70 °, γ = 74.86 °
K ×1 at 0.9950 0.5060 0.9928; neighbours 10 O at 2.57–3.15 Å
Na ×1 at 0.4997 0.7254 0.5497; neighbours 8 O at 2.41–2.84 Å
Ca ×1 at 0.4994 0.2784 0.4439; neighbours 8 O at 2.35–2.73 Å
Mg ×1 at 0.4996 0.9096 0.1814; neighbours 4 O at 2.00–2.05 Å, 2 F at 2.08 Å
Mg ×1 at 0.4995 0.0886 0.8234; neighbours 4 O at 2.04 Å, 2 F at 2.04 Å
Mg ×1 at 0.9996 0.8192 0.3623; neighbours 6 O at 1.98–2.19 Å
Mg ×1 at 0.9995 0.1769 0.6470; neighbours 6 O at 2.00–2.13 Å
Mg ×1 at 0.9995 0.9995 0.0017; neighbours 2 F at 2.01 Å, 4 O at 2.04 Å
Si ×1 at 0.8093 0.5431 0.3440; neighbours 4 O at 1.59–1.68 Å
Si ×1 at 0.1900 0.1136 0.3440; neighbours 4 O at 1.59–1.68 Å
Si ×1 at 0.1944 0.4575 0.6560; neighbours 4 O at 1.57–1.66 Å
Si ×1 at 0.8044 0.8875 0.6557; neighbours 4 O at 1.57–1.66 Å
Si ×1 at 0.3036 0.6391 0.1701; neighbours 4 O at 1.59–1.64 Å
Si ×1 at 0.6956 0.1914 0.1702; neighbours 4 O at 1.59–1.64 Å
Si ×1 at 0.6962 0.3618 0.8298; neighbours 4 O at 1.60–1.63 Å
Si ×1 at 0.3026 0.8092 0.8296; neighbours 4 O at 1.60–1.63 Å
O ×1 at 0.7312 0.7132 0.3348; neighbours 1 Si at 1.59 Å, 2 Mg at 2.00–2.08 Å, 1 Na at 2.41 Å
O ×1 at 0.2680 0.9526 0.3348; neighbours 1 Si at 1.59 Å, 2 Mg at 2.00–2.08 Å, 1 Na at 2.41 Å
O ×1 at 0.2756 0.2870 0.6595; neighbours 1 Si at 1.62 Å, 2 Mg at 2.04–2.08 Å, 1 Ca at 2.39 Å
O ×1 at 0.7232 0.0543 0.6594; neighbours 1 Si at 1.62 Å, 2 Mg at 2.04–2.08 Å, 1 Ca at 2.39 Å
O ×1 at 0.5992 0.5389 0.2351; neighbours 2 Si at 1.63–1.68 Å, 1 Ca at 2.57 Å, 1 K at 3.11 Å
O ×1 at 0.4002 0.2265 0.2354; neighbours 2 Si at 1.63–1.68 Å, 1 Ca at 2.57 Å, 1 K at 3.15 Å
O ×1 at 0.3992 0.4557 0.7688; neighbours 2 Si at 1.61–1.66 Å, 1 Na at 2.66 Å, 1 K at 3.05 Å
O ×1 at 0.5997 0.7764 0.7686; neighbours 2 Si at 1.61–1.66 Å, 1 Na at 2.66 Å, 1 K at 3.01 Å
O ×1 at 0.2205 0.8044 0.1708; neighbours 1 Si at 1.59 Å, 3 Mg at 2.04–2.19 Å
O ×1 at 0.7788 0.0254 0.1708; neighbours 1 Si at 1.59 Å, 3 Mg at 2.04–2.19 Å
O ×1 at 0.7802 0.1950 0.8299; neighbours 1 Si at 1.60 Å, 3 Mg at 2.05–2.13 Å
O ×1 at 0.2188 0.9757 0.8299; neighbours 1 Si at 1.60 Å, 3 Mg at 2.05–2.13 Å
O ×1 at 0.1066 0.5201 0.2651; neighbours 2 Si at 1.64–1.67 Å, 1 Ca at 2.73 Å, 1 K at 2.99 Å
O ×1 at 0.8926 0.2153 0.2653; neighbours 2 Si at 1.64–1.67 Å, 1 Ca at 2.73 Å, 1 K at 3.00 Å
O ×1 at 0.9024 0.4731 0.7390; neighbours 2 Si at 1.62–1.66 Å, 1 Na at 2.84 Å, 1 K at 2.88 Å
O ×1 at 0.0962 0.7887 0.7389; neighbours 2 Si at 1.62–1.66 Å, 1 Na at 2.84 Å, 1 K at 2.88 Å
O ×1 at 0.7965 0.3871 0.4960; neighbours 1 Si at 1.59 Å, 1 Mg at 2.00 Å, 1 Ca at 2.35 Å
O ×1 at 0.2026 0.1175 0.4961; neighbours 1 Si at 1.59 Å, 1 Mg at 2.00 Å, 1 Ca at 2.35 Å
O ×1 at 0.2044 0.6064 0.4998; neighbours 1 Si at 1.57 Å, 1 Mg at 1.98 Å, 1 Na at 2.41 Å
O ×1 at 0.7946 0.8945 0.4997; neighbours 1 Si at 1.57 Å, 1 Mg at 1.98 Å, 1 Na at 2.41 Å
O ×1 at 0.3037 0.6657 0.0004; neighbours 2 Si at 1.62 Å, 1 K at 2.58 Å
O ×1 at 0.6957 0.3343 0.0005; neighbours 2 Si at 1.62 Å, 1 K at 2.57 Å
F ×1 at 0.7142 0.8993 1.0000; neighbours 3 Mg at 2.01–2.08 Å
F ×1 at 0.2852 0.1011 0.0001; neighbours 3 Mg at 2.01–2.08 Å
Volume 450.3 Å³ per formula unit, formation energy -3009 kcal/mol


## Crystal structures (±0.05 eV per atom)

CsFeBr4
Space group Pnma (No. 62), 24 atoms in the conventional cell
Cell: a = 12.100 Å, b = 7.358 Å, c = 9.822 Å
Cs ×4; neighbours 12 Br at 3.63–4.40 Å
Fe ×4; neighbours 4 Br at 2.33–2.34 Å
Br ×4; neighbours 1 Fe at 2.33 Å, 3 Cs at 3.63–4.40 Å
Br ×4; neighbours 1 Fe at 2.33 Å, 3 Cs at 3.71–4.11 Å
Br ×8; neighbours 1 Fe at 2.34 Å, 3 Cs at 3.70–3.88 Å
Volume 218.6 Å³ per formula unit, formation energy -7.22 eV per formula unit

Na5H3C4O12
Space group P1 (No. 1), 48 atoms in the conventional cell
Cell: a = 3.424 Å, b = 9.980 Å, c = 15.518 Å, α = 107.68 °, β = 95.51 °, γ = 94.94 °
Na ×1; neighbours 7 O at 2.32–2.62 Å
Na ×1; neighbours 7 O at 2.32–2.64 Å
Na ×1; neighbours 5 O at 2.27–2.36 Å
Na ×1; neighbours 5 O at 2.29–2.36 Å
Na ×1; neighbours 7 O at 2.31–2.89 Å
Na ×1; neighbours 7 O at 2.30–2.94 Å
Na ×1; neighbours 6 O at 2.34–2.44 Å
Na ×1; neighbours 7 O at 2.32–3.05 Å
Na ×1; neighbours 6 O at 2.31–2.43 Å
Na ×1; neighbours 6 O at 2.31–2.48 Å
H ×1; neighbours 1 O at 1.03 Å
H ×1; neighbours 1 O at 1.00 Å
H ×1; neighbours 1 O at 1.05 Å
H ×1; neighbours 1 O at 1.00 Å
H ×1; neighbours 1 O at 1.02 Å
H ×1; neighbours 1 O at 1.04 Å
C ×1; neighbours 3 O at 1.25–1.34 Å
C ×1; neighbours 3 O at 1.25–1.35 Å
C ×1; neighbours 3 O at 1.27–1.30 Å
C ×1; neighbours 3 O at 1.25–1.34 Å
C ×1; neighbours 3 O at 1.25–1.36 Å
C ×1; neighbours 3 O at 1.25–1.35 Å
C ×1; neighbours 3 O at 1.25–1.34 Å
C ×1; neighbours 3 O at 1.27–1.29 Å
O ×1; neighbours 1 C at 1.26 Å, 4 Na at 2.32–2.89 Å
O ×1; neighbours 1 C at 1.25 Å, 4 Na at 2.32–2.94 Å
O ×1; neighbours 1 C at 1.25 Å, 3 Na at 2.27–2.39 Å
O ×1; neighbours 1 C at 1.25 Å, 3 Na at 2.29–2.41 Å
O ×1; neighbours 1 H at 1.03 Å, 1 C at 1.34 Å, 2 Na at 2.36–2.41 Å
O ×1; neighbours 1 H at 1.00 Å, 1 C at 1.35 Å, 2 Na at 2.43–2.46 Å
O ×1; neighbours 1 C at 1.30 Å, 2 Na at 2.34–2.44 Å
O ×1; neighbours 1 C at 1.27 Å, 2 Na at 2.39–2.52 Å
O ×1; neighbours 1 C at 1.27 Å, 3 Na at 2.31–2.40 Å
O ×1; neighbours 1 C at 1.25 Å, 3 Na at 2.31–2.42 Å
O ×1; neighbours 1 C at 1.29 Å, 2 Na at 2.35–2.38 Å
O ×1; neighbours 1 H at 1.05 Å, 1 C at 1.34 Å, 2 Na at 2.42 Å
O ×1; neighbours 1 C at 1.25 Å, 3 Na at 2.33–2.49 Å
O ×1; neighbours 1 C at 1.25 Å, 3 Na at 2.32–2.48 Å
O ×1; neighbours 1 C at 1.26 Å, 3 Na at 2.34–2.37 Å
O ×1; neighbours 1 C at 1.26 Å, 3 Na at 2.33–2.35 Å
O ×1; neighbours 1 H at 1.00 Å, 1 C at 1.36 Å, 2 Na at 2.50 Å
O ×1; neighbours 1 H at 1.02 Å, 1 C at 1.35 Å, 2 Na at 2.44–2.49 Å
O ×1; neighbours 1 C at 1.26 Å, 2 Na at 2.39–2.41 Å
O ×1; neighbours 1 C at 1.29 Å, 2 Na at 2.32–2.35 Å
O ×1; neighbours 1 C at 1.25 Å, 3 Na at 2.31–2.40 Å
O ×1; neighbours 1 C at 1.27 Å, 3 Na at 2.30–2.39 Å
O ×1; neighbours 1 H at 1.04 Å, 1 C at 1.34 Å, 2 Na at 2.45–2.48 Å
O ×1; neighbours 1 C at 1.29 Å, 3 Na at 2.40–3.05 Å
Volume 249.5 Å³ per formula unit, formation energy -42.12 eV per formula unit

Lu2ZnIn
Space group Fm-3m (No. 225), 16 atoms in the conventional cell
Cell: a = 7.136 Å
Lu ×8; neighbours 4 Zn at 3.09 Å, 4 In at 3.09 Å, 6 Lu at 3.57 Å
Zn ×4; neighbours 8 Lu at 3.09 Å
In ×4; neighbours 8 Lu at 3.09 Å
Volume 90.8 Å³ per formula unit, formation energy -1.71 eV per formula unit

KAlH3
Space group Pm-3m (No. 221), 5 atoms in the conventional cell
Cell: a = 3.936 Å
K ×1; neighbours 12 H at 2.78 Å
Al ×1; neighbours 6 H at 1.97 Å
H ×3; neighbours 2 Al at 1.97 Å, 4 K at 2.78 Å
Volume 61.0 Å³ per formula unit, formation energy -0.10 eV per formula unit

Sr6CaCu6Hg2Y2TiO20
Space group Pmm2 (No. 25), 38 atoms in the conventional cell
Cell: a = 11.388 Å, b = 11.844 Å, c = 3.799 Å
Sr ×2; neighbours 8 O at 2.55–2.77 Å
Sr ×4; neighbours 9 O at 2.51–2.79 Å
Ca ×1; neighbours 8 O at 2.45 Å
Y ×2; neighbours 8 O at 2.36–2.41 Å
Ti ×1; neighbours 4 O at 1.82–1.89 Å
Cu ×4; neighbours 5 O at 1.90–2.37 Å
Cu ×2; neighbours 4 O at 1.90 Å
Hg ×2; neighbours 2 O at 1.98 Å
O ×2; neighbours 2 Cu at 1.90 Å, 2 Ca at 2.45 Å, 2 Sr at 2.55 Å
O ×4; neighbours 2 Cu at 1.90 Å, 2 Y at 2.38 Å, 2 Sr at 2.77 Å
O ×4; neighbours 2 Cu at 1.90 Å, 1 Y at 2.36 Å, 1 Ca at 2.46 Å, 2 Sr at 2.63–2.71 Å
O ×2; neighbours 2 Cu at 1.91 Å, 2 Y at 2.41 Å, 2 Sr at 2.73 Å
O ×4; neighbours 1 Hg at 1.98 Å, 1 Cu at 2.37 Å, 4 Sr at 2.74–2.79 Å
O ×2; neighbours 1 Ti at 1.89 Å, 4 Sr at 2.70–2.79 Å
O ×2; neighbours 1 Ti at 1.82 Å, 2 Sr at 2.51 Å
Volume 512.4 Å³ per formula unit, formation energy -87.23 eV per formula unit

Li3Cr2Fe2O8
Space group P-1 (No. 2), 15 atoms in the conventional cell
Cell: a = 5.806 Å, b = 5.814 Å, c = 5.817 Å, α = 90.02 °, β = 119.73 °, γ = 119.67 °
Li ×1; neighbours 6 O at 2.11 Å
Li ×1; neighbours 6 O at 2.13–2.16 Å
Li ×1; neighbours 6 O at 2.10–2.14 Å
Cr ×1; neighbours 6 O at 1.90–1.94 Å
Cr ×1; neighbours 6 O at 1.99 Å
Fe ×1; neighbours 6 O at 2.01–2.03 Å
Fe ×1; neighbours 6 O at 2.01–2.04 Å
O ×2; neighbours 2 Cr at 1.90–2.00 Å, 1 Fe at 2.03 Å, 2 Li at 2.10–2.16 Å
O ×2; neighbours 1 Cr at 1.90 Å, 2 Fe at 2.03 Å, 2 Li at 2.10–2.12 Å
O ×2; neighbours 2 Cr at 1.94–1.99 Å, 1 Fe at 2.02 Å, 2 Li at 2.11–2.13 Å
O ×2; neighbours 1 Cr at 1.99 Å, 2 Fe at 2.01 Å, 3 Li at 2.11–2.14 Å
Volume 140.1 Å³ per formula unit, formation energy -30.89 eV per formula unit

LiVHP3O10
Space group P1 (No. 1), 32 atoms in the conventional cell
Cell: a = 4.965 Å, b = 8.552 Å, c = 9.613 Å, α = 82.26 °, β = 89.77 °, γ = 89.88 °
Li ×1; neighbours 3 O at 1.87–2.03 Å
Li ×1; neighbours 3 O at 1.87–2.04 Å
V ×1; neighbours 6 O at 1.90–2.09 Å
V ×1; neighbours 6 O at 1.91–2.09 Å
P ×1; neighbours 4 O at 1.50–1.63 Å
P ×1; neighbours 4 O at 1.48–1.59 Å
P ×1; neighbours 4 O at 1.49–1.60 Å
P ×1; neighbours 4 O at 1.50–1.63 Å
P ×1; neighbours 4 O at 1.48–1.59 Å
P ×1; neighbours 4 O at 1.49–1.60 Å
H ×1; neighbours 1 O at 0.99 Å
H ×1; neighbours 1 O at 0.99 Å
O ×1; neighbours 1 P at 1.51 Å, 1 Li at 1.97 Å, 1 V at 2.03 Å
O ×1; neighbours 1 P at 1.49 Å, 1 V at 2.01 Å
O ×1; neighbours 1 P at 1.50 Å, 1 Li at 1.87 Å
O ×1; neighbours 1 H at 0.99 Å, 1 P at 1.54 Å
O ×1; neighbours 1 P at 1.48 Å, 1 V at 2.00 Å
O ×1; neighbours 2 P at 1.55–1.63 Å
O ×1; neighbours 1 P at 1.51 Å, 1 V at 1.96 Å
O ×1; neighbours 1 P at 1.51 Å, 1 V at 1.91 Å
O ×1; neighbours 2 P at 1.59 Å
O ×1; neighbours 1 P at 1.51 Å, 1 Li at 2.04 Å, 1 V at 2.09 Å
O ×1; neighbours 1 P at 1.48 Å, 1 V at 2.00 Å
O ×1; neighbours 2 P at 1.55–1.63 Å
O ×1; neighbours 1 P at 1.51 Å, 1 Li at 1.97 Å, 1 V at 2.04 Å
O ×1; neighbours 1 P at 1.49 Å, 1 V at 2.01 Å
O ×1; neighbours 2 P at 1.59 Å
O ×1; neighbours 1 P at 1.51 Å, 1 Li at 2.03 Å, 1 V at 2.09 Å
O ×1; neighbours 1 P at 1.50 Å, 1 Li at 1.87 Å
O ×1; neighbours 1 H at 0.99 Å, 1 P at 1.54 Å
O ×1; neighbours 1 P at 1.51 Å, 1 V at 1.96 Å
O ×1; neighbours 1 P at 1.51 Å, 1 V at 1.90 Å
Volume 202.2 Å³ per formula unit, formation energy -38.38 eV per formula unit

Na2MgCo2O4
Space group Cm (No. 8), 18 atoms in the conventional cell
Cell: a = 5.931 Å, b = 3.410 Å, c = 11.065 Å, β = 100.11 °
Na ×2; neighbours 6 O at 2.50–2.66 Å
Na ×2; neighbours 4 O at 1.97–2.40 Å
Mg ×2; neighbours 4 O at 1.97–2.03 Å
Co ×2; neighbours 4 O at 1.96–2.05 Å
Co ×2; neighbours 4 O at 1.92–2.10 Å
O ×2; neighbours 3 Co at 2.05 Å, 3 Na at 2.63–2.66 Å
O ×2; neighbours 1 Co at 1.96 Å, 3 Mg at 2.03 Å, 1 Na at 2.40 Å
O ×2; neighbours 1 Co at 1.92 Å, 1 Mg at 1.97 Å, 3 Na at 1.97 Å
O ×2; neighbours 3 Co at 2.09 Å, 3 Na at 2.50 Å
Volume 110.1 Å³ per formula unit, formation energy -14.10 eV per formula unit